Dy chlorides (calculated, machine-learned potential, ±3 kJ/mol per atom of the compound)

| compound | Cl per Dy | formation energy per Dy (kJ/mol) | formation energy per Cl (kJ/mol) |
| --- | --- | --- | --- |
| DyCl2 | 2.00 | -687 | -343 |
| DyCl3 | 3.00 | -1013 | -338 |

2 DyCl2 + Cl2 -> 2 DyCl3: -652 ± 15 kJ/mol, or -326 per Cl

---

Er iodides

- Er6I7: I per Er 1.17, formation energy per Er -226 kJ/mol, formation energy per I -194 kJ/mol
- Er4I5: I per Er 1.25, formation energy per Er -245 kJ/mol, formation energy per I -196 kJ/mol
- ErI3: I per Er 3.00, formation energy per Er -581 kJ/mol, formation energy per I -194 kJ/mol

2 Er4I5 + 7 I2 → 8 ErI3: -2688 ± 60 kJ/mol, or -192 per I

---

Er hydrides (±1.2 kcal/mol per atom of the compound)

| compound | H per Er | formation energy per Er (kcal/mol) | formation energy per H (kcal/mol) |
| --- | --- | --- | --- |
| ErH2 | 2.00 | -54 | -27 |
| ErH3 | 3.00 | -64 | -21 |

2 ErH2 + H2 -> 2 ErH3: -20 ± 10 kcal/mol, or -10 per H